## Crystal structures (computed, ±5 kJ/mol per atom)

BaO5
Space group Cmcm (No. 63), 24 atoms in the conventional cell
Cell: a = 4.203 Å, b = 7.453 Å, c = 15.584 Å
Ba ×4 at 0.0000 0.4494 0.2500; neighbours 9 O at 2.45–3.47 Å
O ×8 at 0.0000 0.1872 0.5855; neighbours 1 O at 1.21 Å, 2 Ba at 3.47 Å
O ×8 at 0.5000 0.1553 0.0665; neighbours 1 O at 1.21 Å, 1 Ba at 3.25 Å
O ×4 at 0.0000 0.1197 0.2500; neighbours 3 Ba at 2.45 Å
Volume 122.0 Å³ per formula unit, formation energy -475 kJ/mol

Na2TeS3
Space group P2_1/c (No. 14), 24 atoms in the conventional cell
Cell: a = 5.733 Å, b = 12.111 Å, c = 8.331 Å, β = 92.01 °
Na ×4 at 0.7601 0.7605 0.3739; neighbours 6 S at 2.83–3.27 Å
Na ×4 at 0.2539 0.9165 0.1349; neighbours 6 S at 2.86–2.94 Å
Te ×4 at 0.7895 0.0878 0.3164; neighbours 3 S at 2.35–2.37 Å
S ×4 at 0.1965 0.0926 0.3622; neighbours 1 Te at 2.35 Å, 3 Na at 2.83–2.88 Å
S ×4 at 0.7389 0.2348 0.1315; neighbours 1 Te at 2.37 Å, 4 Na at 2.88–2.94 Å
S ×4 at 0.7519 0.9349 0.1447; neighbours 1 Te at 2.35 Å, 5 Na at 2.85–3.27 Å
Volume 144.5 Å³ per formula unit, formation energy -473 kJ/mol

Mg2ErSc
Space group Fm-3m (No. 225), 16 atoms in the conventional cell
Cell: a = 7.324 Å
Er ×4 at 0.0000 0.0000 0.0000; neighbours 8 Mg at 3.17 Å, 6 Sc at 3.66 Å
Mg ×8 at 0.2500 0.7500 0.2500; neighbours 4 Er at 3.17 Å, 4 Sc at 3.17 Å
Sc ×4 at 0.0000 0.5000 0.0000; neighbours 8 Mg at 3.17 Å, 6 Er at 3.66 Å
Volume 98.2 Å³ per formula unit, formation energy -23 kJ/mol